## Crystal structures (calculated, ±1.2 kcal/mol per atom)

V5Fe5Si6
Space group Amm2 (No. 38), 32 atoms in the conventional cell
Cell: a = 4.720 Å, b = 11.797 Å, c = 6.950 Å
V ×4 at 0.0000 0.8882 0.8819
V ×2 at 0.5000 0.0000 0.7613
V ×4 at 0.5000 0.1111 0.1116
Fe ×8 at 0.7497 0.8313 0.5028
Fe ×2 at 0.0000 0.0000 0.2446
Si ×2 at 0.0000 0.0000 0.5868
Si ×4 at 0.0000 0.1977 0.2045
Si ×2 at 0.5000 0.0000 0.4062
Si ×4 at 0.5000 0.2956 0.2967
Volume 193.5 Å³ per formula unit, formation energy -147 kcal/mol

Li6V2OF11
Space group P1 (No. 1), 20 atoms in the conventional cell
Cell: a = 5.002 Å, b = 5.549 Å, c = 8.373 Å, α = 107.00 °, β = 90.42 °, γ = 115.61 °
Li ×1 at 0.1619 0.1939 0.7625
Li ×1 at 0.4316 0.7571 0.7776
Li ×1 at 0.2112 0.2817 0.3866
Li ×1 at 0.9839 0.8118 0.9785
Li ×1 at 0.9540 0.7238 0.3590
Li ×1 at 0.6879 0.2560 0.9532
V ×1 at 0.6933 0.2743 0.5746
V ×1 at 0.4463 0.7504 0.1639
O ×1 at 0.6698 0.4679 0.4692
F ×1 at 0.6456 0.4914 0.7904
F ×1 at 0.2314 0.9706 0.2099
F ×1 at 0.6746 0.5462 0.1340
F ×1 at 0.7496 0.0005 0.3782
F ×1 at 0.2702 0.0063 0.8738
F ×1 at 0.2697 0.0289 0.5405
F ×1 at 0.7047 0.9662 0.0359
F ×1 at 0.1517 0.5157 0.9581
F ×1 at 0.1266 0.4475 0.6176
F ×1 at 0.1898 0.5298 0.2872
F ×1 at 0.7404 0.0434 0.7135
Volume 198.0 Å³ per formula unit, formation energy -1442 kcal/mol

Sm5Ru19P12
Space group P-62m (No. 189), 36 atoms in the conventional cell
Cell: a = 12.480 Å, c = 3.955 Å
Sm ×3 at 0.1842 0.1842 0.5000
Sm ×2 at 0.3333 0.6667 0.0000
P ×3 at 0.8145 0.8145 0.0000
P ×6 at 0.1708 0.4774 0.5000
P ×3 at 0.3735 0.3735 0.0000
Ru ×3 at 0.5555 0.5555 0.0000
Ru ×3 at 0.7156 0.7156 0.5000
Ru ×6 at 0.1843 0.3785 0.0000
Ru ×6 at 0.3661 0.4908 0.5000
Ru ×1 at 0.0000 0.0000 0.0000
Volume 533.4 Å³ per formula unit, formation energy -716 kcal/mol

Ho2ZnIn
Space group Fm-3m (No. 225), 16 atoms in the conventional cell
Cell: a = 7.240 Å
Ho ×8 at 0.2500 0.7500 0.2500
Zn ×4 at 0.0000 0.0000 0.5000
In ×4 at 0.0000 0.0000 0.0000
Volume 94.9 Å³ per formula unit, formation energy -46 kcal/mol

NaYSe2
Space group R-3m (No. 166), 12 atoms in the conventional cell
Cell: a = 4.096 Å, c = 20.655 Å
Na ×3 at 0.3333 0.6667 0.6667
Y ×3 at 0.6667 0.3333 0.8333
Se ×6 at 0.0000 0.0000 0.7560
Volume 100.0 Å³ per formula unit, formation energy -185 kcal/mol

Mg2Ti3O8
Space group C2/m (No. 12), 26 atoms in the conventional cell
Cell: a = 10.300 Å, b = 5.901 Å, c = 4.918 Å, β = 111.00 °
Mg ×4 at 0.7236 0.0000 0.1508
Ti ×2 at 0.5000 0.5000 0.0000
Ti ×4 at 0.0000 0.7331 0.5000
O ×4 at 0.8942 0.5000 0.5790
O ×4 at 0.8923 0.0000 0.5830
O ×8 at 0.6151 0.7256 0.9048
Volume 139.5 Å³ per formula unit, formation energy -962 kcal/mol

* * *

## Crystal structures (±0.05 eV per atom)

### MgB2
Space group P6/mmm (No. 191), 3 atoms in the conventional cell
Cell: a = 3.070 Å, c = 3.505 Å
Mg ×1 at 0.0000 0.0000 0.0000; neighbours 12 B at 2.49 Å, 8 Mg at 3.07–3.50 Å
B ×2 at 0.6667 0.3333 0.5000; neighbours 3 B at 1.77 Å, 6 Mg at 2.49 Å
Volume 28.6 Å³ per formula unit, formation energy -0.51 eV per formula unit

---

### KH4BC2N8
Space group P2_1/c (No. 14), 64 atoms in the conventional cell
Cell: a = 5.380 Å, b = 16.961 Å, c = 8.975 Å, β = 108.79 °
K ×4 at 0.0608 0.4640 0.7973; neighbours 1 H at 2.77 Å, 9 N at 2.80–3.39 Å
B ×4 at 0.3090 0.7064 0.3392; neighbours 2 H at 1.20 Å, 2 N at 1.55 Å
H ×4 at 0.0883 0.8072 0.7565; neighbours 1 B at 1.20 Å, 1 K at 2.77 Å
H ×4 at 0.8067 0.6317 0.5334; neighbours 1 C at 1.08 Å
H ×4 at 0.4707 0.7937 0.7731; neighbours 1 B at 1.20 Å
H ×4 at 0.9058 0.6864 0.8883; neighbours 1 C at 1.08 Å
C ×4 at 0.6265 0.8858 0.0522; neighbours 1 H at 1.08 Å, 2 N at 1.32 Å
C ×4 at 0.8919 0.1680 0.5737; neighbours 1 H at 1.08 Å, 2 N at 1.32 Å
N ×4 at 0.2167 0.6058 0.5267; neighbours 2 N at 1.30–1.34 Å, 1 K at 3.05 Å
N ×4 at 0.6540 0.0568 0.8648; neighbours 2 N at 1.30–1.35 Å, 1 K at 2.90 Å
N ×4 at 0.5404 0.3972 0.9749; neighbours 2 N at 1.29–1.35 Å, 2 K at 2.80–3.39 Å
N ×4 at 0.6926 0.2112 0.5860; neighbours 1 C at 1.33 Å, 1 N at 1.34 Å, 1 B at 1.55 Å
N ×4 at 0.1965 0.6000 0.9949; neighbours 1 C at 1.32 Å, 1 N at 1.35 Å, 2 K at 2.86 Å
N ×4 at 0.4733 0.3312 0.0231; neighbours 2 N at 1.29–1.34 Å, 1 K at 3.35 Å
N ×4 at 0.6052 0.9394 0.1545; neighbours 1 C at 1.32 Å, 1 N at 1.35 Å, 1 K at 2.88 Å
N ×4 at 0.3903 0.6429 0.4723; neighbours 1 C at 1.33 Å, 1 N at 1.34 Å, 1 B at 1.56 Å, 1 K at 3.35 Å
Volume 193.8 Å³ per formula unit, formation energy 0.52 eV per formula unit